## Crystal structures (calculated, ±0.05 eV/atom)

### PbThI6
Space group P-31c (No. 163), 16 atoms in the conventional cell
Cell: a = 7.550 Å, c = 14.003 Å
Th ×2; neighbours 6 I at 3.05 Å
Pb ×2; neighbours 6 I at 3.19 Å
I ×12; neighbours 1 Th at 3.05 Å, 1 Pb at 3.19 Å
Volume 345.7 Å³ per formula unit, formation energy −1.045 eV/atom

### AgPd3Se
Space group Pa-3 (No. 205), 40 atoms in the conventional cell
Cell: a = 8.592 Å
Ag ×8; neighbours 3 Se at 3.08 Å
Pd ×24; neighbours 2 Se at 2.41–2.48 Å
Se ×8; neighbours 6 Pd at 2.41–2.48 Å, 3 Ag at 3.08 Å
Volume 79.3 Å³ per formula unit, formation energy −0.209 eV/atom

### Li3V3P8O29
Space group Cc (No. 9), 172 atoms in the conventional cell
Cell: a = 16.667 Å, b = 9.418 Å, c = 14.448 Å, β = 93.66 °
Li ×4; neighbours 4 O at 1.86–2.42 Å
Li ×4; neighbours 4 O at 1.83–2.02 Å
Li ×4; neighbours 4 O at 1.87–2.12 Å
V ×4; neighbours 6 O at 1.79–1.97 Å
V ×4; neighbours 6 O at 1.76–2.04 Å
V ×4; neighbours 6 O at 1.79–1.89 Å
P ×4; neighbours 4 O at 1.45–1.59 Å
P ×4; neighbours 4 O at 1.46–1.59 Å
P ×4; neighbours 4 O at 1.47–1.58 Å
P ×4; neighbours 4 O at 1.46–1.61 Å
P ×4; neighbours 4 O at 1.46–1.58 Å
P ×4; neighbours 4 O at 1.48–1.61 Å
P ×4; neighbours 4 O at 1.45–1.60 Å
P ×4; neighbours 4 O at 1.48–1.60 Å
O ×4; neighbours 1 P at 1.48 Å, 2 Li at 1.96–2.12 Å
O ×4; neighbours 1 P at 1.53 Å, 1 V at 1.87 Å
O ×4; neighbours 1 P at 1.46 Å, 1 Li at 1.96 Å
O ×4; neighbours 1 P at 1.57 Å, 1 V at 1.79 Å
O ×4; neighbours 1 P at 1.53 Å, 1 V at 1.88 Å
O ×4; neighbours 1 P at 1.58 Å, 1 V at 1.79 Å
O ×4; neighbours 1 P at 1.56 Å, 1 V at 1.79 Å
O ×4; neighbours 1 P at 1.57 Å, 1 V at 1.80 Å
O ×4; neighbours 1 P at 1.47 Å, 1 Li at 1.92 Å
O ×4; neighbours 1 P at 1.54 Å, 1 V at 1.87 Å
O ×4; neighbours 1 P at 1.52 Å, 1 Li at 1.98 Å, 1 V at 2.04 Å
O ×4; neighbours 2 P at 1.59–1.61 Å
O ×4; neighbours 1 P at 1.46 Å, 1 Li at 1.86 Å
O ×4; neighbours 1 P at 1.54 Å, 1 V at 1.92 Å, 1 Li at 2.42 Å
O ×4; neighbours 1 P at 1.55 Å, 1 V at 1.80 Å
O ×4; neighbours 1 P at 1.48 Å, 2 Li at 1.90–2.02 Å
O ×4; neighbours 1 P at 1.56 Å, 1 V at 1.85 Å
O ×4; neighbours 1 P at 1.58 Å, 1 V at 1.79 Å
O ×4; neighbours 1 P at 1.51 Å, 1 V at 1.97 Å
O ×4; neighbours 1 P at 1.46 Å, 1 Li at 1.83 Å
O ×4; neighbours 2 P at 1.58–1.61 Å
O ×4; neighbours 1 P at 1.53 Å, 1 V at 1.93 Å, 1 Li at 2.02 Å
O ×4; neighbours 1 P at 1.60 Å, 1 V at 1.76 Å
O ×4; neighbours 1 P at 1.45 Å
O ×4; neighbours 1 P at 1.53 Å, 1 V at 1.89 Å
O ×4; neighbours 1 P at 1.55 Å, 1 V at 1.81 Å
O ×4; neighbours 2 P at 1.59 Å
O ×4; neighbours 1 P at 1.45 Å, 1 Li at 1.87 Å
O ×4; neighbours 1 P at 1.54 Å, 1 V at 1.87 Å
Volume 565.8 Å³ per formula unit, formation energy −2.358 eV/atom

### Ba5Pb4BiO15
Space group P-1 (No. 2), 50 atoms in the conventional cell
Cell: a = 6.028 Å, b = 6.030 Å, c = 24.791 Å, α = 83.17 °, β = 83.17 °, γ = 60.42 °
Ba ×2; neighbours 12 O at 2.72–3.35 Å
Ba ×2; neighbours 12 O at 2.76–3.31 Å
Ba ×2; neighbours 12 O at 2.71–3.36 Å
Ba ×2; neighbours 12 O at 2.76–3.31 Å
Ba ×2; neighbours 12 O at 2.70–3.37 Å
Bi ×2; neighbours 6 O at 2.11–2.13 Å
Pb ×2; neighbours 6 O at 2.15–2.16 Å
Pb ×2; neighbours 6 O at 2.13–2.20 Å
Pb ×1; neighbours 6 O at 2.17 Å
Pb ×2; neighbours 6 O at 2.14–2.17 Å
Pb ×1; neighbours 6 O at 2.15 Å
O ×2; neighbours 2 Pb at 2.15 Å, 4 Ba at 2.78–3.25 Å
O ×2; neighbours 2 Pb at 2.13–2.17 Å, 4 Ba at 2.78–3.24 Å
O ×2; neighbours 1 Bi at 2.11 Å, 1 Pb at 2.20 Å, 4 Ba at 2.87–3.16 Å
O ×2; neighbours 1 Bi at 2.13 Å, 1 Pb at 2.17 Å, 4 Ba at 2.86–3.25 Å
O ×2; neighbours 2 Pb at 2.14–2.16 Å, 4 Ba at 2.78–3.25 Å
O ×2; neighbours 2 Pb at 2.15 Å, 4 Ba at 2.78–3.26 Å
O ×2; neighbours 2 Pb at 2.13–2.16 Å, 4 Ba at 2.80–3.23 Å
O ×2; neighbours 1 Bi at 2.12 Å, 1 Pb at 2.20 Å, 4 Ba at 2.82–3.26 Å
O ×2; neighbours 1 Bi at 2.13 Å, 1 Pb at 2.17 Å, 4 Ba at 2.88–3.19 Å
O ×2; neighbours 2 Pb at 2.14–2.16 Å, 4 Ba at 2.79–3.25 Å
O ×2; neighbours 2 Pb at 2.15 Å, 4 Ba at 2.70–3.37 Å
O ×2; neighbours 2 Pb at 2.13–2.16 Å, 4 Ba at 2.72–3.35 Å
O ×2; neighbours 1 Bi at 2.13 Å, 1 Pb at 2.17 Å, 4 Ba at 2.76–3.31 Å
O ×2; neighbours 1 Bi at 2.11 Å, 1 Pb at 2.19 Å, 4 Ba at 2.76–3.31 Å
O ×2; neighbours 2 Pb at 2.14 Å, 4 Ba at 2.71–3.36 Å
Volume 388.1 Å³ per formula unit, formation energy −1.975 eV/atom

### MgTi2P2O10
Space group P2_1/c (No. 14), 30 atoms in the conventional cell
Cell: a = 7.333 Å, b = 7.362 Å, c = 7.336 Å, β = 119.77 °
Mg ×2; neighbours 6 O at 2.04–2.07 Å
Ti ×4; neighbours 6 O at 1.71–2.23 Å
P ×4; neighbours 4 O at 1.52–1.54 Å
O ×4; neighbours 1 P at 1.52 Å, 1 Ti at 1.89 Å
O ×4; neighbours 1 P at 1.53 Å, 1 Mg at 2.05 Å, 1 Ti at 2.09 Å
O ×4; neighbours 1 P at 1.52 Å, 1 Ti at 1.90 Å
O ×4; neighbours 1 P at 1.54 Å, 1 Mg at 2.04 Å, 1 Ti at 2.07 Å
O ×4; neighbours 2 Ti at 1.71–2.23 Å, 1 Mg at 2.07 Å
Volume 171.9 Å³ per formula unit, formation energy −2.989 eV/atom

### Mg5Si6
Space group P1 (No. 1), 22 atoms in the conventional cell
Cell: a = 5.038 Å, b = 8.338 Å, c = 10.966 Å, α = 69.06 °, β = 81.44 °, γ = 82.95 °
Mg ×1; neighbours 4 Si at 2.64–3.02 Å, 6 Mg at 3.06–3.49 Å
Mg ×1; neighbours 4 Si at 2.66–2.95 Å, 4 Mg at 2.97–3.13 Å
Mg ×1; neighbours 6 Si at 2.59–3.06 Å, 5 Mg at 2.97–3.52 Å
Mg ×1; neighbours 6 Si at 2.68–3.14 Å, 4 Mg at 3.01–3.21 Å
Mg ×1; neighbours 5 Si at 2.70–3.00 Å, 6 Mg at 3.01–3.48 Å
Mg ×1; neighbours 5 Si at 2.72–3.05 Å, 5 Mg at 2.97–3.37 Å
Mg ×1; neighbours 5 Si at 2.74–2.87 Å, 5 Mg at 3.11–3.43 Å
Mg ×1; neighbours 6 Si at 2.72–3.07 Å, 4 Mg at 3.12–3.48 Å
Mg ×1; neighbours 7 Si at 2.60–3.05 Å, 3 Mg at 3.18–3.49 Å
Mg ×1; neighbours 7 Si at 2.71–2.99 Å, 4 Mg at 3.29–3.52 Å
Si ×1; neighbours 3 Si at 2.42 Å, 4 Mg at 2.60–3.03 Å
Si ×1; neighbours 2 Si at 2.43 Å, 6 Mg at 2.68–3.05 Å
Si ×1; neighbours 1 Si at 2.33 Å, 6 Mg at 2.66–2.83 Å
Si ×1; neighbours 2 Si at 2.37–2.39 Å, 4 Mg at 2.59–3.05 Å
Si ×1; neighbours 2 Si at 2.37–2.43 Å, 5 Mg at 2.72–3.02 Å
Si ×1; neighbours 4 Si at 2.37–2.42 Å, 3 Mg at 2.61–3.07 Å
Si ×1; neighbours 3 Si at 2.33–2.37 Å, 6 Mg at 2.74–3.14 Å
Si ×1; neighbours 2 Si at 2.46–2.54 Å, 4 Mg at 2.72–2.95 Å
Si ×1; neighbours 2 Si at 2.42–2.54 Å, 5 Mg at 2.78–2.99 Å
Si ×1; neighbours 3 Si at 2.35–2.41 Å, 3 Mg at 2.73–2.80 Å
Si ×1; neighbours 1 Si at 2.40 Å, 5 Mg at 2.64–2.96 Å
Si ×1; neighbours 3 Si at 2.37–2.46 Å, 4 Mg at 2.71–3.02 Å
Volume 212.1 Å³ per formula unit, formation energy 0.111 eV/atom

### LiAu2Ga
Space group Fm-3m (No. 225), 16 atoms in the conventional cell
Cell: a = 6.209 Å
Li ×4; neighbours 8 Au at 2.69 Å, 6 Ga at 3.10 Å
Ga ×4; neighbours 8 Au at 2.69 Å, 6 Li at 3.10 Å
Au ×8; neighbours 4 Ga at 2.69 Å, 4 Li at 2.69 Å, 6 Au at 3.10 Å
Volume 59.8 Å³ per formula unit, formation energy −0.392 eV/atom

### Pb3Ti3N5
Space group P-1 (No. 2), 22 atoms in the conventional cell
Cell: a = 6.118 Å, b = 7.574 Å, c = 8.637 Å, α = 100.64 °, β = 99.01 °, γ = 102.34 °
Ti ×2; neighbours 4 N at 1.91–1.96 Å, 1 Ti at 2.80 Å
Ti ×2; neighbours 4 N at 1.86–1.97 Å, 2 Ti at 2.80 Å
Ti ×2; neighbours 4 N at 1.89–2.10 Å, 1 Ti at 2.81 Å
Pb ×2; neighbours 1 N at 2.30 Å
Pb ×2; neighbours 4 N at 2.44–2.99 Å
Pb ×2; neighbours 3 N at 2.50–2.77 Å
N ×2; neighbours 3 Ti at 1.93–2.10 Å, 1 Pb at 2.54 Å
N ×2; neighbours 2 Ti at 1.86–1.91 Å, 1 Pb at 2.30 Å
N ×2; neighbours 2 Ti at 1.91–1.95 Å, 3 Pb at 2.50–2.86 Å
N ×2; neighbours 3 Ti at 1.94–1.97 Å, 1 Pb at 2.99 Å
N ×2; neighbours 2 Ti at 1.89–1.96 Å, 2 Pb at 2.44–2.52 Å
Volume 188.1 Å³ per formula unit, formation energy −0.477 eV/atom